Crystal structures (calculated, from a machine-learned potential, ±5 kJ/mol per atom)

Mg6CuCO8
Space group Amm2 (No. 38), 32 atoms in the conventional cell
Cell: a = 8.684 Å, b = 5.862 Å, c = 5.844 Å
Mg ×2 at 0.0000 0.5000 0.4916; neighbours 6 O at 2.07–2.32 Å
Mg ×2 at 0.0000 0.5000 0.9926; neighbours 6 O at 1.99–2.07 Å
Mg ×8 at 0.2497 0.7504 0.2423; neighbours 6 O at 2.07–2.26 Å
Cu ×2 at 0.5000 0.5000 0.4751; neighbours 6 O at 2.03–2.32 Å
C ×2 at 0.5000 0.5000 0.9645; neighbours 2 O at 1.34 Å
O ×4 at 0.2668 0.5000 0.4909; neighbours 1 Cu at 2.03 Å, 5 Mg at 2.07–2.32 Å
O ×4 at 0.2292 0.5000 0.9938; neighbours 5 Mg at 1.99–2.08 Å
O ×4 at 0.5000 0.3163 0.8269; neighbours 1 C at 1.34 Å, 2 Cu at 2.05–2.32 Å, 2 Mg at 2.26 Å
O ×4 at 0.0000 0.7506 0.2421; neighbours 6 Mg at 2.07–2.17 Å
Volume 148.8 Å³ per formula unit, formation energy -3623 kJ/mol

SrAlGa
Space group I4mm (No. 107), 6 atoms in the conventional cell
Cell: a = 3.541 Å, c = 11.699 Å
Sr ×2 at 0.0000 0.0000 0.0021; neighbours 5 Ga at 3.37–3.59 Å, 5 Al at 3.42–3.52 Å, 4 Sr at 3.54 Å
Al ×2 at 0.5000 0.5000 0.8029; neighbours 4 Ga at 2.80 Å, 5 Sr at 3.42–3.52 Å
Ga ×2 at 0.5000 0.5000 0.1950; neighbours 4 Al at 2.80 Å, 5 Sr at 3.37–3.59 Å
Volume 73.4 Å³ per formula unit, formation energy -54 kJ/mol

Na10La4Zr4Si7S5O48
Space group P1 (No. 1), 234 atoms in the conventional cell
Cell: a = 9.035 Å, b = 15.906 Å, c = 22.684 Å, α = 92.92 °, β = 90.46 °, γ = 91.63 °
Na: neighbours 4 to 8 O at 2.18–3.05 Å
La: neighbours 6 to 8 O at 2.20–3.39 Å
Zr: neighbours 6 to 7 O at 1.92–2.60 Å
Si: neighbours 4 O at 1.58–1.69 Å
S: neighbours 4 O at 1.43–1.52 Å
O: neighbours 0 to 1 S at 1.43–1.52 Å, 0 to 3 Na at 2.18–3.05 Å, 0 to 2 La at 2.20–3.39 Å, 0 to 1 Si at 1.58–1.69 Å, 0 to 1 Zr at 1.92–2.60 Å
Volume 1084.7 Å³ per formula unit, formation energy -20818 kJ/mol

Crystal structures (±0.05 eV per atom)

V9O17
Space group P1 (No. 1), 52 atoms in the conventional cell
Cell: a = 5.426 Å, b = 6.936 Å, c = 14.496 Å, α = 96.00 °, β = 90.33 °, γ = 107.78 °
V ×1 at 0.6511 0.8970 0.2707
V ×1 at 0.3483 0.1031 0.7263
V ×1 at 0.2372 0.0997 0.1636
V ×1 at 0.7659 0.9031 0.8356
V ×1 at 0.6575 0.4021 0.2785
V ×1 at 0.3454 0.6024 0.7222
V ×1 at 0.0762 0.1953 0.3866
V ×1 at 0.9289 0.8048 0.6085
V ×1 at 0.7696 0.4158 0.8390
V ×1 at 0.2322 0.5847 0.1588
V ×1 at 0.2079 0.6974 0.9600
V ×1 at 0.7935 0.3052 0.0398
V ×1 at 0.0801 0.6998 0.3837
V ×1 at 0.9307 0.3037 0.6118
V ×1 at 0.1953 0.1937 0.9539
V ×1 at 0.8067 0.8085 0.0452
V ×1 at 0.5054 0.9972 0.4970
V ×1 at 0.5033 0.4998 0.5006
O ×1 at 0.8500 0.1906 0.9050
O ×1 at 0.1515 0.8121 0.0945
O ×1 at 0.0280 0.0590 0.2527
O ×1 at 0.9722 0.9425 0.7470
O ×1 at 0.7888 0.0081 0.5838
O ×1 at 0.1997 0.9783 0.4192
O ×1 at 0.8024 0.5462 0.9796
O ×1 at 0.1994 0.4557 0.0202
O ×1 at 0.2732 0.9615 0.6020
O ×1 at 0.7144 0.0313 0.3981
O ×1 at 0.4440 0.3601 0.3726
O ×1 at 0.5554 0.6342 0.6288
O ×1 at 0.2099 0.3138 0.6975
O ×1 at 0.7880 0.6904 0.3058
O ×1 at 0.3684 0.3917 0.1910
O ×1 at 0.6333 0.6106 0.8100
O ×1 at 0.8562 0.6647 0.4910
O ×1 at 0.1346 0.3293 0.5149
O ×1 at 0.5343 0.8184 0.9574
O ×1 at 0.4664 0.1841 0.0427
O ×1 at 0.9636 0.1064 0.0705
O ×1 at 0.0376 0.8960 0.9291
O ×1 at 0.5521 0.1166 0.2251
O ×1 at 0.4488 0.8865 0.7755
O ×1 at 0.6105 0.7603 0.1365
O ×1 at 0.3905 0.2406 0.8628
O ×1 at 0.9640 0.4140 0.3474
O ×1 at 0.0360 0.5940 0.6564
O ×1 at 0.6158 0.2873 0.5389
O ×1 at 0.3722 0.6979 0.4625
O ×1 at 0.7089 0.2686 0.7246
O ×1 at 0.2937 0.7339 0.2743
O ×1 at 0.8838 0.4470 0.1597
O ×1 at 0.1169 0.5551 0.8408
Volume 258.1 Å³ per formula unit, formation energy -65.08 eV per formula unit

Li2BiO3
Space group C2/c (No. 15), 48 atoms in the conventional cell
Cell: a = 5.659 Å, b = 9.669 Å, c = 10.137 Å, β = 98.63 °
Li ×8 at 0.2028 0.0969 0.5045
Li ×4 at 0.7500 0.7500 0.0000
Li ×4 at 0.5000 0.4089 0.2500
Bi ×4 at 0.5000 0.2557 0.7500
Bi ×4 at 0.5000 0.0761 0.2500
O ×8 at 0.1085 0.0879 0.1266
O ×8 at 0.3729 0.1092 0.8738
O ×8 at 0.3382 0.2498 0.3681
Volume 68.6 Å³ per formula unit, formation energy -9.38 eV per formula unit

CsInH2Se2O8
Space group C2/c (No. 15), 56 atoms in the conventional cell
Cell: a = 9.735 Å, b = 13.167 Å, c = 8.050 Å, β = 117.95 °
Cs ×4 at 0.5000 0.1600 0.7500
In ×4 at 0.5000 0.7417 0.7500
H ×8 at 0.4789 0.5792 0.1981
Se ×8 at 0.7532 0.8871 0.8720
O ×8 at 0.7376 0.9996 0.7920
O ×8 at 0.6329 0.8594 0.9588
O ×8 at 0.6989 0.7960 0.7084
O ×8 at 0.4341 0.3653 0.0352
Volume 227.9 Å³ per formula unit, formation energy -15.10 eV per formula unit

MgLa3Ti2N3O4
Space group Imm2 (No. 44), 26 atoms in the conventional cell
Cell: a = 3.933 Å, b = 18.160 Å, c = 5.675 Å
La ×2 at 0.5000 0.0000 0.0309
La ×4 at 0.5000 0.6868 0.4083
Mg ×2 at 0.0000 0.0000 0.5668
Ti ×4 at 0.5000 0.8852 0.4577
N ×2 at 0.5000 0.0000 0.4676
N ×4 at 0.5000 0.8681 0.1435
O ×4 at 0.5000 0.6105 0.0464
O ×4 at 0.5000 0.7935 0.6511
Volume 202.7 Å³ per formula unit, formation energy -30.47 eV per formula unit

MgRu2O8
Space group P1 (No. 1), 11 atoms in the conventional cell
Cell: a = 5.596 Å, b = 5.619 Å, c = 6.968 Å, α = 73.25 °, β = 72.83 °, γ = 63.98 °
Mg ×1 at 0.9950 0.5150 0.7238
Ru ×1 at 0.2823 0.8179 0.2200
Ru ×1 at 0.7002 0.1939 0.7725
O ×1 at 0.0345 0.7824 0.4268
O ×1 at 0.3793 0.3886 0.7069
O ×1 at 0.2401 0.7407 0.0189
O ×1 at 0.5867 0.6057 0.2774
O ×1 at 0.7743 0.8450 0.8388
O ×1 at 0.7747 0.3148 0.9479
O ×1 at 0.2636 0.1387 0.1620
O ×1 at 0.9416 0.2884 0.5691
Volume 184.8 Å³ per formula unit, formation energy -9.66 eV per formula unit

TbCo3Ga2
Space group P6/mmm (No. 191), 18 atoms in the conventional cell
Cell: a = 8.804 Å, c = 3.998 Å
Tb ×2 at 0.3333 0.6667 0.0000
Tb ×1 at 0.0000 0.0000 0.0000
Ga ×6 at 0.1738 0.8262 0.5000
Co ×6 at 0.3440 0.0000 0.0000
Co ×3 at 0.5000 0.5000 0.5000
Volume 89.5 Å³ per formula unit, formation energy -2.30 eV per formula unit
Same arrangement of atoms: NdCo3Ga2